## Polymorphs of Na3Ca (computed, ±3 kJ/mol)

a) Fm-3m, 153.7 Å³ per formula unit, relative energy 4.4 kJ/mol
   Na: 4 Ca at 3.68 Å, 4 Na at 3.68 Å
   Na: 8 Na at 3.68 Å, 6 Ca at 4.25 Å
   Ca: 14 Na at 3.68–4.25 Å

b) P6_3/mmc, 153.3 Å³ per formula unit, relative energy 0.0 kJ/mol
   Na: 8 Na at 3.75–3.84 Å, 4 Ca at 3.79 Å
   Ca: 12 Na at 3.79 Å

c) Pm-3m, 155.1 Å³ per formula unit, relative energy 0.3 kJ/mol
   Na: 4 Ca at 3.80 Å, 8 Na at 3.80 Å
   Ca: 12 Na at 3.80 Å


## Polymorphs of Na3CaAl3Si3SO16 (±17 kJ/mol)

A) P1, 360.5 Å³ per formula unit, energy above the lowest 6.9 kJ/mol
   Na: 6 to 8 O at 2.24–3.01 Å
   Ca: 6 to 7 O at 2.33–2.99 Å
   Al: 4 O at 1.72–1.77 Å
   Si: 4 O at 1.59–1.64 Å
   S: 4 O at 1.44–1.51 Å
   O: 0 to 2 Si at 1.59–1.64 Å, 0 to 2 Al at 1.72–1.77 Å, 0 to 3 Na at 2.24–3.01 Å, 0 to 2 Ca at 2.33–2.99 Å, 0 to 1 S at 1.44–1.51 Å

B) P1, 360.5 Å³ per formula unit, energy above the lowest 55.3 kJ/mol
   Na: 5 to 7 O at 2.25–2.97 Å
   Ca: 9 O at 2.31–3.06 Å, 1 S at 2.74 Å
   Al: 4 O at 1.70–1.78 Å
   Si: 4 O at 1.60–1.65 Å
   S: 4 O at 1.46–1.49 Å, 1 Ca at 2.74 Å
   O: 0 to 1 S at 1.46–1.49 Å, 0 to 2 Na at 2.25–2.97 Å, 0 to 1 Ca at 2.31–3.06 Å, 0 to 2 Si at 1.60–1.65 Å, 0 to 2 Al at 1.70–1.78 Å

C) R3c, 360.4 Å³ per formula unit, energy above the lowest 0.0 kJ/mol
   Na: 6 O at 2.28–2.89 Å
   Ca: 9 O at 2.37–2.87 Å, 1 S at 2.74 Å
   Al: 4 O at 1.73–1.75 Å
   Si: 4 O at 1.61–1.63 Å
   S: 4 O at 1.46–1.48 Å, 1 Ca at 2.74 Å
   O: 0 to 1 Si at 1.61–1.63 Å, 0 to 1 Al at 1.73–1.75 Å, 0 to 1 Ca at 2.37–2.87 Å, 1 to 3 Na at 2.28–2.89 Å, 0 to 1 S at 1.46–1.48 Å

D) P1, 419.8 Å³ per formula unit, energy above the lowest 1176.7 kJ/mol
   Na: 3 to 5 O at 2.29–2.61 Å
   Ca: 6 O at 2.27–2.44 Å
   Al: 4 O at 1.72–1.93 Å
   Si: 3 to 4 O at 1.59–1.76 Å
   S: 3 O at 1.49–1.61 Å
   O: 0 to 1 S at 1.49–1.61 Å, 0 to 2 Na at 2.29–2.61 Å, 0 to 1 Ca at 2.27–2.44 Å, 0 to 2 Al at 1.72–1.93 Å, 0 to 1 O at 1.34 Å, 0 to 2 Si at 1.59–1.76 Å


## Polymorphs of Na3CaCPO7 (±8 kJ/mol)

a) P2_1/m, 161.6 Å³ per formula unit, energy above the lowest 0.0 kJ/mol; a = 5.067 Å, b = 6.985 Å, c = 9.131 Å, β = 90.5 °
   Na: 6 to 7 O at 2.32–2.90 Å
   Ca: 7 O at 2.26–2.83 Å
   P: 4 O at 1.54 Å
   C: 3 O at 1.28 Å
   O: 0 to 1 C at 1.28 Å, 2 to 4 Na at 2.32–2.90 Å, 0 to 2 Ca at 2.26–2.83 Å, 0 to 1 P at 1.54 Å

b) P2_1/m, 163.6 Å³ per formula unit, energy above the lowest 9.2 kJ/mol; a = 5.157 Å, b = 6.921 Å, c = 9.166 Å, β = 90.1 °
   Na: 5 to 6 O at 2.28–2.66 Å
   Ca: 7 O at 2.25–2.65 Å
   P: 4 O at 1.53–1.54 Å
   C: 3 O at 1.28 Å
   O: 0 to 1 C at 1.28 Å, 2 to 3 Na at 2.28–2.66 Å, 0 to 2 Ca at 2.25–2.65 Å, 0 to 1 P at 1.53–1.54 Å


## Polymorphs of Na3CaHfP3O12 (±13 kJ/mol)

A) Cc, 260.9 Å³ per formula unit, relative energy 0.8 kJ/mol
   Na: 6 to 8 O at 2.34–3.05 Å
   Ca: 6 O at 2.16–2.37 Å
   Hf: 6 O at 2.01–2.16 Å
   P: 4 O at 1.49–1.58 Å
   O: 1 P at 1.49–1.58 Å, 1 to 3 Na at 2.34–3.05 Å, 0 to 1 Ca at 2.16–2.37 Å, 0 to 1 Hf at 2.01–2.16 Å

B) Cc, 257.8 Å³ per formula unit, relative energy 0.0 kJ/mol
   Na: 6 to 8 O at 2.22–3.03 Å
   Ca: 6 O at 2.16–2.47 Å
   Hf: 6 to 7 O at 2.03–2.29 Å
   P: 4 O at 1.50–1.59 Å
   O: 1 P at 1.50–1.59 Å, 0 to 1 Ca at 2.16–2.47 Å, 0 to 3 Na at 2.22–3.03 Å, 0 to 1 Hf at 2.03–2.29 Å